Lowest-energy products of mixtures of solids, 0 K (calculated, machine-learned potential)

Cr2Te3 + MoTe2: no products of lower energy found
LaCl3 + AsCl5: no products of lower energy found
MgCl2 + HoCl3: no products of lower energy found
SrF2 + Hg: no products of lower energy found
PdSe2 + 2 Ag → Ag2Se + PdSe   -5 ± 4 kcal/mol
CuCl2 + 2 Rb → Cu + 2 RbCl   -156 ± 2 kcal/mol